# Crystal structures (computed, ±0.05 eV per atom)

MgLa2
Space group I4/mmm (No. 139), 6 atoms in the conventional cell
Cell: a = 3.922 Å, c = 12.978 Å
La ×4 at 0.0000 0.0000 0.1533; neighbours 4 Mg at 3.41 Å, 9 La at 3.74–3.98 Å
Mg ×2 at 0.5000 0.5000 0.0000; neighbours 8 La at 3.41 Å
Volume 99.8 Å³ per formula unit, formation energy -0.24 eV per formula unit
Same arrangement of atoms: Ca2Mg, MgCe2, Sr2Mg, MgPr2

CsIn5S8
Space group C2/m (No. 12), 28 atoms in the conventional cell
Cell: a = 18.949 Å, b = 3.853 Å, c = 9.227 Å, β = 101.46 °
Cs ×2 at 0.5000 0.0000 0.5000; neighbours 10 S at 3.44–3.98 Å
In ×2 at 0.5000 0.5000 0.0000; neighbours 6 S at 2.58–2.63 Å
In ×4 at 0.3512 0.0000 0.0745; neighbours 6 S at 2.44–3.07 Å
In ×4 at 0.2886 0.0000 0.6601; neighbours 6 S at 2.56–2.78 Å
S ×4 at 0.3341 0.5000 0.5172; neighbours 3 In at 2.56 Å, 2 Cs at 3.72 Å
S ×4 at 0.4229 0.5000 0.2014; neighbours 3 In at 2.51–2.58 Å, 2 Cs at 3.44 Å
S ×4 at 0.0822 0.5000 0.1355; neighbours 4 In at 2.51–2.78 Å, 1 Cs at 3.98 Å
S ×4 at 0.2646 0.5000 0.8472; neighbours 5 In at 2.44–3.07 Å
Volume 330.1 Å³ per formula unit, formation energy -12.38 eV per formula unit

Sr10Cu5Bi10O29
Space group C2 (No. 5), 216 atoms in the conventional cell
Cell: a = 26.832 Å, b = 5.383 Å, c = 26.553 Å, β = 113.50 °
Sr ×4 at 0.3260 0.4952 0.4885; neighbours 9 O at 2.55–2.94 Å
Sr ×4 at 0.3258 0.4826 0.0725; neighbours 9 O at 2.54–2.98 Å
Sr ×4 at 0.1914 0.9854 0.1288; neighbours 9 O at 2.58–2.95 Å
Sr ×4 at 0.3332 0.9775 0.1723; neighbours 8 O at 2.47–2.95 Å
Sr ×4 at 0.8076 0.9919 0.6770; neighbours 9 O at 2.54–2.94 Å
Sr ×4 at 0.8163 0.4777 0.9711; neighbours 9 O at 2.56–2.96 Å
Sr ×4 at 0.8059 0.4851 0.7733; neighbours 9 O at 2.61–2.92 Å
Sr ×4 at 0.3155 0.9882 0.5827; neighbours 9 O at 2.55–2.95 Å
Sr ×4 at 0.3333 0.4895 0.2817; neighbours 7 O at 2.44–3.25 Å
Sr ×4 at 0.3340 0.9932 0.3935; neighbours 9 O at 2.48–3.15 Å
Cu ×4 at 0.7341 0.4914 0.6433; neighbours 4 O at 1.90–1.92 Å
Cu ×4 at 0.2549 0.9914 0.4524; neighbours 4 O at 1.89 Å
Cu ×4 at 0.7352 0.4828 0.8451; neighbours 4 O at 1.89–1.91 Å
Cu ×4 at 0.2548 0.9809 0.0511; neighbours 4 O at 1.88 Å
Cu ×4 at 0.7320 0.9881 0.7433; neighbours 4 O at 1.88–1.90 Å
Bi ×4 at 0.4191 0.4639 0.8196; neighbours 4 O at 2.04–2.37 Å
Bi ×4 at 0.5577 0.4398 0.5693; neighbours 3 O at 2.00–2.12 Å
Bi ×4 at 0.4515 0.0535 0.3092; neighbours 1 O at 2.15 Å
Bi ×4 at 0.4492 0.4339 0.2206; neighbours 2 O at 2.04–2.12 Å
Bi ×4 at 0.5625 0.0113 0.4603; neighbours 3 O at 2.02–2.13 Å
Bi ×4 at 0.4391 0.9993 0.1103; neighbours 4 O at 2.03–2.85 Å
Bi ×4 at 0.4299 0.4559 0.0114; neighbours 4 O at 2.03–2.68 Å
Bi ×4 at 0.5719 0.4626 0.3652; neighbours 4 O at 2.02–2.70 Å
Bi ×4 at 0.4205 0.0066 0.7275; neighbours 4 O at 2.03–2.48 Å
Bi ×4 at 0.9223 0.5051 0.9136; neighbours 4 O at 2.04–2.52 Å
O ×4 at 0.4397 0.0643 0.1903; neighbours 2 Bi at 2.12–2.15 Å, 1 Sr at 2.74 Å
O ×4 at 0.8366 0.0087 0.7860; neighbours 1 Bi at 2.04 Å, 4 Sr at 2.66–2.92 Å
O ×4 at 0.3677 0.5014 0.1933; neighbours 1 Bi at 2.04 Å, 4 Sr at 2.71–2.95 Å
O ×4 at 0.3649 0.5352 0.4128; neighbours 1 Bi at 2.00 Å, 4 Sr at 2.59–3.25 Å
O ×4 at 0.2714 0.2321 0.2075; neighbours 2 Cu at 1.88–1.90 Å, 4 Sr at 2.44–2.69 Å
O ×4 at 0.2516 0.2302 0.0004; neighbours 2 Cu at 1.88 Å, 4 Sr at 2.54–2.60 Å
O ×4 at 0.6424 0.9482 0.9184; neighbours 1 Bi at 2.03 Å, 4 Sr at 2.63–2.98 Å
O ×4 at 0.2582 0.7437 0.4034; neighbours 2 Cu at 1.89 Å, 4 Sr at 2.54–2.63 Å
O ×4 at 0.7294 0.7416 0.6921; neighbours 2 Cu at 1.88–1.91 Å, 4 Sr at 2.47–2.69 Å
O ×4 at 0.8384 0.4644 0.6932; neighbours 1 Bi at 2.03 Å, 4 Sr at 2.61–2.94 Å
O ×4 at 0.7290 0.2388 0.6919; neighbours 2 Cu at 1.90–1.92 Å, 4 Sr at 2.46–2.67 Å
O ×4 at 0.8402 0.4570 0.8816; neighbours 1 Bi at 2.04 Å, 4 Sr at 2.65–2.95 Å
O ×4 at 0.4162 0.3948 0.7302; neighbours 3 Bi at 2.10–2.70 Å, 1 Sr at 2.73 Å
O ×4 at 0.7487 0.2406 0.4992; neighbours 2 Cu at 1.89 Å, 4 Sr at 2.55–2.60 Å
O ×4 at 0.6439 0.9674 0.4943; neighbours 1 Bi at 2.02 Å, 4 Sr at 2.65–2.94 Å
O ×4 at 0.9159 0.8921 0.9064; neighbours 3 Bi at 2.09–2.68 Å, 1 Sr at 2.70 Å
O ×4 at 0.4198 0.0772 0.6423; neighbours 2 Bi at 2.10–2.29 Å, 1 Sr at 2.65 Å
O ×4 at 0.7386 0.2416 0.5947; neighbours 2 Cu at 1.89 Å, 4 Sr at 2.48–2.60 Å
O ×4 at 0.2617 0.2316 0.1034; neighbours 2 Cu at 1.89 Å, 4 Sr at 2.47–2.60 Å
O ×4 at 0.4138 0.2713 0.3522; neighbours 2 Bi at 2.12–2.15 Å, 2 Sr at 2.52–3.15 Å
O ×4 at 0.2676 0.7387 0.2060; neighbours 2 Cu at 1.90–1.91 Å, 4 Sr at 2.47–2.63 Å
O ×4 at 0.5637 0.0862 0.5396; neighbours 2 Bi at 2.09–2.13 Å, 1 Sr at 2.65 Å
O ×4 at 0.7408 0.7312 0.8973; neighbours 2 Cu at 1.89 Å, 4 Sr at 2.49–2.60 Å
O ×4 at 0.5863 0.0758 0.1831; neighbours 3 Bi at 2.09–2.52 Å, 1 Sr at 2.70 Å
O ×4 at 0.1517 0.0071 0.0187; neighbours 1 Bi at 2.03 Å, 4 Sr at 2.65–2.96 Å
O ×4 at 0.9224 0.5707 0.9982; neighbours 3 Bi at 2.10–2.85 Å, 1 Sr at 2.69 Å
O ×4 at 0.6531 0.5162 0.4011; neighbours 1 Bi at 2.02 Å, 4 Sr at 2.66–2.95 Å
O ×4 at 0.4312 0.3831 0.0940; neighbours 2 Bi at 2.10–2.21 Å, 1 Sr at 2.71 Å
O ×4 at 0.4322 0.3926 0.5552; neighbours 2 Bi at 2.11–2.19 Å, 1 Sr at 2.75 Å
Volume 879.3 Å³ per formula unit, formation energy -99.51 eV per formula unit

Rb2CuScCl6
Space group Fm-3m (No. 225), 40 atoms in the conventional cell
Cell: a = 9.995 Å
Rb ×8 at 0.2500 0.2500 0.7500; neighbours 12 Cl at 3.53 Å
Sc ×4 at 0.5000 0.0000 0.5000; neighbours 6 Cl at 2.47 Å
Cu ×4 at 0.0000 0.0000 0.5000; neighbours 6 Cl at 2.53 Å
Cl ×24 at 0.2471 0.0000 0.0000; neighbours 1 Sc at 2.47 Å, 1 Cu at 2.53 Å, 4 Rb at 3.53 Å
Volume 249.6 Å³ per formula unit, formation energy -20.83 eV per formula unit
Same arrangement of atoms: Rb2HgGaBr6, K2AgYCl6, K2CuYCl6, Rb2LiScCl6